Lowest-energy products of mixtures of solids, 0 K (computed)

AcCl3 + CeCl3: no products of lower energy found
CF4 + AsF3: no products of lower energy found
WCl6 + BCl3: no products of lower energy found
AcBr3 + EuBr2: no products of lower energy found
La2Se3 + MoSe2: no products of lower energy found
Li3N + DyN: no products of lower energy found
EuCl3 + WCl4: no products of lower energy found
2 K2O + 4 WO2 -> W + K2WO4 + 2 KWO3   -708 ± 30 kJ/mol
NaCl + Rb -> Na + RbCl   -23 ± 6 kJ/mol
3 SiI4 + 4 Ga -> 3 Si + 4 GaI3   -279 ± 40 kJ/mol

* * *

PBr5 + GaBr3: no products of lower energy found
CdBr2 + PBr3: no products of lower energy found
PuF4 + Pt: no products of lower energy found
NiTe + Lu2Te3: no products of lower energy found